Relaxed crystal structure (calculated, machine-learned potential, ±3 kJ/mol per atom)

La3PrMn4O12
Space group Pm (No. 6), 20 atoms in the conventional cell
Cell: a = 5.483 Å, b = 7.631 Å, c = 5.781 Å, β = 90.05 °
La ×1; neighbours 10 O at 2.42–3.35 Å
La ×1; neighbours 10 O at 2.42–3.35 Å
La ×1; neighbours 10 O at 2.42–3.34 Å
Pr ×1; neighbours 9 O at 2.38–3.18 Å
Mn ×2; neighbours 6 O at 1.91–2.19 Å
Mn ×2; neighbours 6 O at 1.91–2.20 Å
O ×1; neighbours 2 Mn at 1.95 Å, 2 La at 2.42–3.14 Å, 1 Pr at 2.45 Å
O ×1; neighbours 2 Mn at 1.95 Å, 2 Pr at 2.38–3.18 Å, 2 La at 2.52–3.35 Å
O ×1; neighbours 2 Mn at 1.96 Å, 4 La at 2.42–3.35 Å
O ×1; neighbours 2 Mn at 1.96 Å, 4 La at 2.42–3.34 Å
O ×2; neighbours 2 Mn at 1.91–2.18 Å, 2 La at 2.44–2.67 Å, 1 Pr at 2.60 Å
O ×2; neighbours 2 Mn at 1.92–2.20 Å, 1 Pr at 2.41 Å, 2 La at 2.62–2.68 Å
O ×2; neighbours 2 Mn at 1.91–2.19 Å, 3 La at 2.44–2.65 Å
O ×2; neighbours 2 Mn at 1.91–2.18 Å, 2 La at 2.44–2.63 Å, 1 Pr at 2.64 Å
Volume 241.9 Å³ per formula unit, formation energy -5789 kJ/mol


Relaxed crystal structures (±1.2 kcal/mol per atom)

### Mo2Ni3Si
Space group P6_3/mmc (No. 194), 12 atoms in the conventional cell
Cell: a = 4.726 Å, c = 7.502 Å
Si ×2 at 0.0000 0.0000 0.0000
Ni ×6 at 0.1694 0.3389 0.7500
Mo ×4 at 0.6667 0.3333 0.9354
Volume 72.6 Å³ per formula unit, formation energy -47 kcal/mol
Same arrangement of atoms: Ta2V3Ge, Ti2Cr3Si, Sc2Fe3Ru, Hf2V3Ru

### Pr2Mo6TeO46
Space group P-1 (No. 2), 55 atoms in the conventional cell
Cell: a = 8.833 Å, b = 9.013 Å, c = 11.601 Å, α = 74.22 °, β = 77.72 °, γ = 70.43 °
Pr ×2 at 0.8543 0.2740 0.5911
Te ×1 at 0.5000 0.0000 0.5000
Mo ×2 at 0.5446 0.0231 0.1966
Mo ×2 at 0.7649 0.7022 0.6698
Mo ×2 at 0.7704 0.7286 0.3778
O ×2 at 0.7616 0.3116 0.1923
O ×2 at 0.4114 0.0032 0.1206
O ×2 at 0.3434 0.0024 0.6385
O ×2 at 0.7838 0.5013 0.6776
O ×2 at 0.7503 0.0986 0.5666
O ×2 at 0.9544 0.9637 0.8823
O ×2 at 0.8823 0.7519 0.5085
O ×2 at 0.9442 0.7577 0.2846
O ×2 at 0.5374 0.3616 0.8338
O ×2 at 0.9062 0.7011 0.7473
O ×2 at 0.5218 0.4597 0.5474
O ×2 at 0.7186 0.3421 0.2913
O ×2 at 0.6780 0.2604 0.8187
O ×2 at 0.7037 0.0503 0.0937
O ×2 at 0.6537 0.9902 0.6126
O ×2 at 0.6225 0.7859 0.2736
O ×2 at 0.4143 0.2279 0.4699
O ×2 at 0.8099 0.5205 0.4294
O ×2 at 0.9352 0.9833 0.7788
O ×2 at 0.4288 0.2342 0.2297
O ×2 at 0.5225 0.6308 0.0594
O ×2 at 0.8974 0.6486 0.0690
O ×2 at 0.0410 0.6311 0.0573
Volume 829.9 Å³ per formula unit, formation energy -1462 kcal/mol